Relaxed crystal structure (computed, ±5 kJ/mol per atom)

### Cd4TiN4
Space group P-1 (No. 2), 18 atoms in the conventional cell
Cell: a = 5.729 Å, b = 5.740 Å, c = 8.745 Å, α = 83.00 °, β = 70.92 °, γ = 69.69 °
Ti ×2; neighbours 4 N at 1.90–1.98 Å
Cd ×2; neighbours 4 N at 2.18–2.36 Å
Cd ×2; neighbours 4 N at 2.25–2.32 Å
Cd ×2; neighbours 5 N at 2.33–2.50 Å
Cd ×2; neighbours 5 N at 2.33–2.46 Å
N ×2; neighbours 1 Ti at 1.98 Å, 5 Cd at 2.33–2.39 Å
N ×2; neighbours 1 Ti at 1.90 Å, 3 Cd at 2.18–2.26 Å
N ×2; neighbours 1 Ti at 1.94 Å, 5 Cd at 2.32–2.50 Å
N ×2; neighbours 1 Ti at 1.95 Å, 5 Cd at 2.30–2.46 Å
Volume 127.4 Å³ per formula unit, formation energy -14 kJ/mol


Relaxed crystal structures (±1.2 kcal/mol per atom)

### MgEuSi
Space group Pnma (No. 62), 12 atoms in the conventional cell
Cell: a = 7.647 Å, b = 4.526 Å, c = 8.314 Å
Eu ×4 at 0.0154 0.2500 0.1842; neighbours 5 Si at 3.17–3.25 Å, 6 Mg at 3.31–3.57 Å, 6 Eu at 3.81–4.53 Å
Mg ×4 at 0.1463 0.2500 0.5662; neighbours 4 Si at 2.75–2.88 Å, 6 Eu at 3.31–3.57 Å, 2 Mg at 3.37 Å
Si ×4 at 0.2793 0.2500 0.8901; neighbours 4 Mg at 2.75–2.88 Å, 5 Eu at 3.17–3.25 Å
Volume 71.9 Å³ per formula unit, formation energy -34 kcal/mol

---

### Mg16TmAl12
Space group I-43m (No. 217), 58 atoms in the conventional cell
Cell: a = 10.488 Å
Tm ×2 at 0.0000 0.0000 0.0000; neighbours 12 Al at 3.20 Å, 4 Mg at 3.23 Å
Mg ×24 at 0.1424 0.8576 0.4618; neighbours 5 Al at 2.85–3.17 Å, 8 Mg at 3.02–3.50 Å
Mg ×8 at 0.8221 0.1779 0.1779; neighbours 6 Mg at 3.02–3.50 Å, 6 Al at 3.14 Å, 1 Tm at 3.23 Å
Al ×24 at 0.9096 0.0904 0.7234; neighbours 3 Al at 2.68–2.76 Å, 7 Mg at 2.85–3.17 Å, 1 Tm at 3.20 Å
Volume 576.9 Å³ per formula unit, formation energy -54 kcal/mol
Same arrangement of atoms: Mg16PrAl12, Mg16TbAl12, Mg16NpAl12, Mg16TiAl12

---

### VAu
Space group R-3m (No. 166), 6 atoms in the conventional cell
Cell: a = 2.778 Å, c = 13.799 Å
V ×3 at 0.6667 0.3333 0.8333; neighbours 6 V at 2.78 Å, 6 Au at 2.80 Å
Au ×3 at 0.3333 0.6667 0.6667; neighbours 6 Au at 2.78 Å, 6 V at 2.80 Å
Volume 30.7 Å³ per formula unit, formation energy 5 kcal/mol
Same arrangement of atoms: LuTh, MoPd, IrPd, RhPd

---

### Zn2BiN3
Space group Cmc2_1 (No. 36), 24 atoms in the conventional cell
Cell: a = 10.196 Å, b = 5.850 Å, c = 5.508 Å
Zn ×8 at 0.1732 0.6652 0.9957; neighbours 4 N at 2.02–2.11 Å
Bi ×4 at 0.0000 0.1854 0.9864; neighbours 4 N at 2.08–2.16 Å
N ×8 at 0.1712 0.6595 0.3657; neighbours 3 Zn at 2.02–2.04 Å, 1 Bi at 2.08 Å
N ×4 at 0.5000 0.6700 0.3789; neighbours 2 Zn at 2.11 Å, 2 Bi at 2.16 Å
Volume 82.1 Å³ per formula unit, formation energy 54 kcal/mol

---

### Rb7Fe2O8
Space group P2_1/c (No. 14), 68 atoms in the conventional cell
Cell: a = 6.415 Å, b = 10.343 Å, c = 20.418 Å, β = 93.59 °
Rb ×4 at 0.9141 0.5384 0.8598; neighbours 6 O at 2.76–3.29 Å
Rb ×4 at 0.7083 0.8839 0.5334; neighbours 8 O at 2.81–3.58 Å
Rb ×4 at 0.6019 0.8369 0.8821; neighbours 5 O at 2.68–2.92 Å
Rb ×4 at 0.1009 0.8302 0.8018; neighbours 8 O at 2.76–3.66 Å
Rb ×4 at 0.7936 0.5545 0.5492; neighbours 6 O at 2.78–3.35 Å
Rb ×4 at 0.6110 0.9937 0.7158; neighbours 6 O at 2.70–3.01 Å
Rb ×4 at 0.2914 0.7064 0.6430; neighbours 6 O at 2.79–3.17 Å
Fe ×4 at 0.7781 0.2183 0.5245; neighbours 4 O at 1.73–1.75 Å
Fe ×4 at 0.2146 0.3379 0.2965; neighbours 4 O at 1.78 Å
O ×4 at 0.6270 0.7311 0.7630; neighbours 1 Fe at 1.78 Å, 7 Rb at 2.68–3.66 Å
O ×4 at 0.8656 0.7975 0.6571; neighbours 1 Fe at 1.79 Å, 6 Rb at 2.81–3.35 Å
O ×4 at 0.0273 0.5828 0.7263; neighbours 1 Fe at 1.79 Å, 5 Rb at 2.70–3.01 Å
O ×4 at 0.6264 0.5323 0.6711; neighbours 1 Fe at 1.79 Å, 5 Rb at 2.69–2.87 Å
O ×4 at 0.9858 0.7878 0.9451; neighbours 1 Fe at 1.75 Å, 6 Rb at 2.75–3.16 Å
O ×4 at 0.5984 0.3314 0.4934; neighbours 1 Fe at 1.73 Å, 5 Rb at 2.83–3.00 Å
O ×4 at 0.2274 0.8897 0.5401; neighbours 1 Fe at 1.73 Å, 5 Rb at 2.76–3.32 Å
O ×4 at 0.6985 0.1435 0.5943; neighbours 1 Fe at 1.73 Å, 6 Rb at 2.82–3.58 Å
Volume 338.0 Å³ per formula unit, formation energy -610 kcal/mol

---

### Rh3Tl
Space group P6_3/mmc (No. 194), 8 atoms in the conventional cell
Cell: a = 5.594 Å, c = 4.517 Å
Tl ×2 at 0.6667 0.3333 0.2500; neighbours 12 Rh at 2.80 Å
Rh ×6 at 0.3233 0.1616 0.7500; neighbours 8 Rh at 2.71–2.88 Å, 4 Tl at 2.80 Å
Volume 61.2 Å³ per formula unit, formation energy 5 kcal/mol
Same arrangement of atoms: NaMg3, HfZr3, Rh3In, YbNd3

---

### Mg6CeGa
Space group Pm (No. 6), 8 atoms in the conventional cell
Cell: a = 6.334 Å, b = 4.818 Å, c = 6.517 Å, β = 108.31 °
Ce ×1 at 0.8538 0.5000 0.5872; neighbours 2 Ga at 3.12 Å, 12 Mg at 3.17–4.21 Å, 2 Ce at 4.82 Å
Mg ×1 at 0.3493 0.5000 0.1942; neighbours 2 Ga at 2.89 Å, 8 Mg at 3.05–3.34 Å, 2 Ce at 3.41–4.21 Å
Mg ×1 at 0.8324 0.5000 0.0900; neighbours 7 Mg at 2.99–3.35 Å, 2 Ce at 3.20–3.32 Å
Mg ×1 at 0.3786 0.5000 0.7058; neighbours 9 Mg at 2.93–3.28 Å, 2 Ce at 3.17–3.33 Å
Mg ×1 at 0.1730 0.0000 0.9046; neighbours 8 Mg at 3.05–3.27 Å, 1 Ga at 3.16 Å, 2 Ce at 3.40 Å
Mg ×1 at 0.6548 0.0000 0.8176; neighbours 7 Mg at 2.93–3.52 Å, 2 Ga at 3.26–3.28 Å, 2 Ce at 3.29 Å
Mg ×1 at 0.1443 0.0000 0.3969; neighbours 9 Mg at 3.19–3.52 Å, 2 Ga at 3.22 Å, 2 Ce at 3.49 Å
Ga ×1 at 0.6139 0.0000 0.3037; neighbours 7 Mg at 2.89–3.28 Å, 2 Ce at 3.12 Å
Volume 188.8 Å³ per formula unit, formation energy -18 kcal/mol

---

### CoCl2O6
Space group P-1 (No. 2), 9 atoms in the conventional cell
Cell: a = 4.779 Å, b = 5.638 Å, c = 5.802 Å, α = 93.06 °, β = 106.60 °, γ = 112.89 °
Co ×1 at 0.0000 0.0000 0.0000; neighbours 4 O at 1.90 Å, 2 Cl at 2.23 Å
Cl ×2 at 0.0480 0.8535 0.3530; neighbours 1 Co at 2.23 Å
O ×2 at 0.0972 0.7347 0.8694; neighbours 1 O at 1.35 Å, 1 Co at 1.91 Å
O ×2 at 0.5625 0.7572 0.8569; neighbours 1 O at 1.35 Å, 1 Co at 1.90 Å
O ×2 at 0.6082 0.2418 0.9946; neighbours 2 O at 1.35 Å
Volume 135.6 Å³ per formula unit, formation energy 19 kcal/mol